Crystal structures (calculated, ±0.05 eV/atom)

### Na6Al6Ta2Si5S7O48
Space group P1 (No. 1), 222 atoms in the conventional cell
Cell: a = 8.635 Å, b = 14.496 Å, c = 21.841 Å, α = 90.28 °, β = 90.45 °, γ = 90.29 °
Na: neighbours 5 to 8 O at 2.23–3.04 Å
Ta: neighbours 6 O at 1.80–2.23 Å
Al: neighbours 4 to 6 O at 1.71–2.34 Å
Si: neighbours 4 O at 1.56–1.71 Å
S: neighbours 4 O at 1.42–1.54 Å
O: neighbours 0 to 1 Si at 1.56–1.71 Å, 0 to 1 Al at 1.71–2.34 Å, 0 to 1 S at 1.42–1.54 Å, 0 to 3 Na at 2.23–3.04 Å, 0 to 1 Ta at 1.80–2.23 Å
Volume 911.2 Å³ per formula unit, formation energy -2.485 eV/atom

### Ho4Co3Ga16
Space group P4/mmm (No. 123), 23 atoms in the conventional cell
Cell: a = 5.962 Å, c = 10.937 Å
Ho ×4 at 0.0000 0.5000 0.1937
Ga ×2 at 0.0000 0.0000 0.2188
Ga ×2 at 0.5000 0.5000 0.1973
Ga ×4 at 0.2803 0.2803 0.0000
Ga ×8 at 0.2502 0.2502 0.3832
Co ×2 at 0.0000 0.5000 0.5000
Co ×1 at 0.0000 0.0000 0.0000
Volume 388.8 Å³ per formula unit, formation energy -0.592 eV/atom

### SrSmEuVO6
Space group F-43m (No. 216), 40 atoms in the conventional cell
Cell: a = 8.177 Å
Sr ×4 at 0.2500 0.2500 0.2500
Sm ×4 at 0.5000 0.5000 0.0000
Eu ×4 at 0.2500 0.7500 0.2500
V ×4 at 0.0000 0.0000 0.5000
O ×24 at 0.2715 0.0000 0.0000
Volume 136.7 Å³ per formula unit, formation energy -3.061 eV/atom

### Na2Sn2Se5
Space group Pbca (No. 61), 72 atoms in the conventional cell
Cell: a = 11.503 Å, b = 13.978 Å, c = 12.367 Å
Na ×8 at 0.7485 0.2866 0.7525
Na ×8 at 0.0019 0.2378 0.5032
Sn ×8 at 0.5532 0.0515 0.7180
Sn ×8 at 0.7600 0.4727 0.4697
Se ×8 at 0.0730 0.4326 0.6156
Se ×8 at 0.9999 0.2807 0.2548
Se ×8 at 0.7558 0.2012 0.9957
Se ×8 at 0.7607 0.0636 0.6457
Se ×8 at 0.9136 0.4443 0.8816
Volume 248.6 Å³ per formula unit, formation energy -0.757 eV/atom

### TiNb3O6
Space group R-3 (No. 148), 60 atoms in the conventional cell
Cell: a = 7.886 Å, c = 14.383 Å
Ti ×6 at 0.3333 0.6667 0.3934
Nb ×18 at 0.9781 0.7828 0.0779
O ×18 at 0.4945 0.5910 0.3334
O ×18 at 0.1800 0.9730 0.1730
Volume 129.1 Å³ per formula unit, formation energy -2.739 eV/atom

### Hg3Bi
Space group P6_3/mmc (No. 194), 8 atoms in the conventional cell
Cell: a = 6.434 Å, c = 5.606 Å
Hg ×6 at 0.3286 0.1643 0.7500
Bi ×2 at 0.6667 0.3333 0.2500
Volume 100.5 Å³ per formula unit, formation energy 0.080 eV/atom

* * *

Crystal structures (±1.5 kcal/mol per atom)

EuRhO3
Space group Pnma (No. 62), 20 atoms in the conventional cell
Cell: a = 5.752 Å, b = 7.630 Å, c = 5.273 Å
Eu ×4; neighbours 9 O at 2.25–3.21 Å
Rh ×4; neighbours 6 O at 2.03–2.06 Å
O ×8; neighbours 2 Rh at 2.05 Å, 3 Eu at 2.30–2.66 Å
O ×4; neighbours 2 Rh at 2.03 Å, 3 Eu at 2.25–3.21 Å
Volume 57.9 Å³ per formula unit, formation energy -256 kcal/mol

---

CoPuH24C4N6O13
Space group P-1 (No. 2), 98 atoms in the conventional cell
Cell: a = 8.431 Å, b = 8.523 Å, c = 14.824 Å, α = 91.47 °, β = 98.66 °, γ = 114.07 °
Pu ×2; neighbours 7 O at 1.81–2.62 Å
Co ×1; neighbours 6 N at 2.15–2.20 Å
Co ×1; neighbours 6 N at 2.17–2.20 Å
H ×2; neighbours 1 O at 0.97 Å
H ×2; neighbours 1 O at 0.97 Å
H ×2; neighbours 1 O at 0.97 Å
H ×2; neighbours 1 O at 0.97 Å
H ×2; neighbours 1 O at 0.98 Å
H ×2; neighbours 1 O at 0.97 Å
H ×2; neighbours 1 N at 1.02 Å
H ×2; neighbours 1 N at 1.02 Å
H ×2; neighbours 1 N at 1.02 Å
H ×2; neighbours 1 N at 1.02 Å
H ×2; neighbours 1 N at 1.01 Å
H ×2; neighbours 1 N at 1.02 Å
H ×2; neighbours 1 N at 1.01 Å
H ×2; neighbours 1 N at 1.02 Å
H ×2; neighbours 1 N at 1.02 Å
H ×2; neighbours 1 N at 1.02 Å
H ×2; neighbours 1 N at 1.02 Å
H ×2; neighbours 1 N at 1.02 Å
H ×2; neighbours 1 N at 1.01 Å
H ×2; neighbours 1 N at 1.01 Å
H ×2; neighbours 1 N at 1.02 Å
H ×2; neighbours 1 N at 1.02 Å
H ×2; neighbours 1 N at 1.02 Å
H ×2; neighbours 1 N at 1.02 Å
C ×2; neighbours 2 O at 1.24 Å, 1 C at 1.55 Å
C ×2; neighbours 2 O at 1.23–1.28 Å, 1 C at 1.55 Å
C ×2; neighbours 2 O at 1.16 Å
C ×2; neighbours 2 O at 1.24 Å
N ×2; neighbours 3 H at 1.02 Å, 1 Co at 2.20 Å
N ×2; neighbours 3 H at 1.01 Å, 1 Co at 2.19 Å
N ×2; neighbours 3 H at 1.01 Å, 1 Co at 2.15 Å
N ×2; neighbours 3 H at 1.02 Å, 1 Co at 2.17 Å
N ×2; neighbours 3 H at 1.01 Å, 1 Co at 2.18 Å
N ×2; neighbours 3 H at 1.02 Å, 1 Co at 2.20 Å
O ×2; neighbours 1 Pu at 1.81 Å
O ×2; neighbours 1 Pu at 1.81 Å
O ×2; neighbours 1 C at 1.26 Å, 1 Pu at 2.46 Å
O ×2; neighbours 1 C at 1.28 Å, 1 Pu at 2.42 Å
O ×2; neighbours 1 C at 1.24 Å
O ×2; neighbours 1 C at 1.23 Å
O ×2; neighbours 1 C at 1.16 Å
O ×2; neighbours 1 C at 1.24 Å, 1 Pu at 2.46 Å
O ×2; neighbours 1 C at 1.16 Å
O ×2; neighbours 1 C at 1.24 Å, 1 Pu at 2.49 Å
O ×2; neighbours 2 H at 0.97 Å
O ×2; neighbours 2 H at 0.97 Å
O ×2; neighbours 2 H at 0.97 Å, 1 Pu at 2.62 Å
Volume 478.5 Å³ per formula unit, formation energy -1018 kcal/mol

---

XeAsN2S2F13
Space group P2_1/c (No. 14), 76 atoms in the conventional cell
Cell: a = 7.218 Å, b = 11.993 Å, c = 14.768 Å, β = 114.83 °
As ×4; neighbours 6 F at 1.72–1.73 Å
S ×4; neighbours 4 F at 1.52–1.58 Å, 1 N at 1.54 Å
S ×4; neighbours 1 N at 1.41 Å, 3 F at 1.52 Å
Xe ×4; neighbours 2 N at 2.07–2.54 Å
N ×4; neighbours 1 S at 1.54 Å, 1 Xe at 2.07 Å
N ×4; neighbours 1 S at 1.41 Å, 1 Xe at 2.54 Å
F ×4; neighbours 1 S at 1.53 Å
F ×4; neighbours 1 S at 1.58 Å
F ×4; neighbours 1 S at 1.52 Å
F ×4; neighbours 1 S at 1.58 Å
F ×4; neighbours 1 As at 1.72 Å
F ×4; neighbours 1 As at 1.72 Å
F ×4; neighbours 1 As at 1.73 Å
F ×4; neighbours 1 As at 1.73 Å
F ×4; neighbours 1 As at 1.72 Å
F ×4; neighbours 1 S at 1.53 Å
F ×4; neighbours 1 S at 1.52 Å
F ×4; neighbours 1 S at 1.52 Å
F ×4; neighbours 1 As at 1.72 Å
Volume 290.1 Å³ per formula unit, formation energy -563 kcal/mol

---

NaLiCO3
Space group P1 (No. 1), 54 atoms in the conventional cell
Cell: a = 3.272 Å, b = 14.193 Å, c = 14.203 Å, α = 60.10 °, β = 87.65 °, γ = 87.82 °
Na ×1; neighbours 7 O at 2.31–2.88 Å
Na ×1; neighbours 7 O at 2.30–2.97 Å
Na ×1; neighbours 7 O at 2.32–3.02 Å
Na ×1; neighbours 7 O at 2.31–2.94 Å
Na ×1; neighbours 7 O at 2.32–3.00 Å
Na ×1; neighbours 6 O at 2.30–2.79 Å
Na ×1; neighbours 7 O at 2.31–2.85 Å
Na ×1; neighbours 6 O at 2.31–2.85 Å
Na ×1; neighbours 6 O at 2.32–2.87 Å
Li ×1; neighbours 4 O at 1.86–1.98 Å
Li ×1; neighbours 4 O at 1.90–2.02 Å
Li ×1; neighbours 4 O at 1.90–2.02 Å
Li ×1; neighbours 4 O at 1.91–2.02 Å
Li ×1; neighbours 4 O at 1.87–1.99 Å
Li ×1; neighbours 4 O at 1.90–2.02 Å
Li ×1; neighbours 4 O at 1.90–2.02 Å
Li ×1; neighbours 4 O at 1.90–2.02 Å
Li ×1; neighbours 4 O at 1.86–1.98 Å
C ×1; neighbours 3 O at 1.28 Å
C ×1; neighbours 3 O at 1.28 Å
C ×1; neighbours 3 O at 1.29 Å
C ×1; neighbours 3 O at 1.28 Å
C ×1; neighbours 3 O at 1.28 Å
C ×1; neighbours 3 O at 1.29 Å
C ×1; neighbours 3 O at 1.28 Å
C ×1; neighbours 3 O at 1.29 Å
C ×1; neighbours 3 O at 1.28 Å
O ×1; neighbours 1 C at 1.29 Å, 1 Li at 1.87 Å, 3 Na at 2.35–2.79 Å
O ×1; neighbours 1 C at 1.29 Å, 2 Li at 1.98 Å, 2 Na at 2.48–2.68 Å
O ×1; neighbours 1 C at 1.29 Å, 2 Li at 2.02 Å, 1 Na at 2.35 Å
O ×1; neighbours 1 C at 1.29 Å, 2 Li at 2.01–2.02 Å, 1 Na at 2.35 Å
O ×1; neighbours 1 C at 1.29 Å, 2 Li at 1.99–2.02 Å, 2 Na at 2.43–2.87 Å
O ×1; neighbours 1 C at 1.29 Å, 1 Li at 1.86 Å, 3 Na at 2.35–2.70 Å
O ×1; neighbours 1 C at 1.29 Å, 2 Li at 1.98 Å, 2 Na at 2.45–2.69 Å
O ×1; neighbours 1 C at 1.29 Å, 2 Li at 1.99–2.02 Å, 2 Na at 2.43–2.88 Å
O ×1; neighbours 1 C at 1.29 Å, 2 Li at 1.98 Å, 2 Na at 2.45–2.68 Å
O ×1; neighbours 1 C at 1.28 Å, 1 Li at 1.87 Å, 3 Na at 2.32–2.97 Å
O ×1; neighbours 1 C at 1.28 Å, 1 Li at 1.86 Å, 2 Na at 2.30–2.33 Å
O ×1; neighbours 1 C at 1.28 Å, 1 Li at 1.92 Å, 2 Na at 2.31–2.34 Å
O ×1; neighbours 1 C at 1.29 Å, 1 Li at 1.86 Å, 3 Na at 2.34–2.85 Å
O ×1; neighbours 1 C at 1.28 Å, 1 Li at 1.90 Å, 3 Na at 2.32–2.85 Å
O ×1; neighbours 1 C at 1.29 Å, 1 Li at 1.92 Å, 2 Na at 2.31–2.34 Å
O ×1; neighbours 1 C at 1.28 Å, 1 Li at 1.90 Å, 2 Na at 2.32 Å
O ×1; neighbours 1 C at 1.28 Å, 1 Li at 1.91 Å, 3 Na at 2.33–3.00 Å
O ×1; neighbours 1 C at 1.28 Å, 1 Li at 1.92 Å, 2 Na at 2.31–2.34 Å
O ×1; neighbours 1 C at 1.29 Å, 2 Li at 1.98–2.02 Å, 2 Na at 2.43–2.88 Å
O ×1; neighbours 1 C at 1.28 Å, 1 Li at 1.92 Å, 3 Na at 2.31–3.02 Å
O ×1; neighbours 1 C at 1.28 Å, 1 Li at 1.90 Å, 2 Na at 2.32 Å
O ×1; neighbours 1 C at 1.28 Å, 1 Li at 1.90 Å, 2 Na at 2.32 Å
O ×1; neighbours 1 C at 1.29 Å, 2 Li at 2.01 Å, 1 Na at 2.35 Å
O ×1; neighbours 1 C at 1.28 Å, 1 Li at 1.90 Å, 3 Na at 2.33–2.94 Å
O ×1; neighbours 1 C at 1.28 Å, 1 Li at 1.87 Å, 2 Na at 2.30–2.34 Å
O ×1; neighbours 1 C at 1.28 Å, 1 Li at 1.91 Å, 3 Na at 2.32–2.88 Å
O ×1; neighbours 1 C at 1.29 Å, 1 Li at 1.92 Å, 2 Na at 2.31–2.35 Å
Volume 63.5 Å³ per formula unit, formation energy -283 kcal/mol

---

Li5Mn4P8O28
Space group P1 (No. 1), 90 atoms in the conventional cell
Cell: a = 9.589 Å, b = 9.592 Å, c = 10.977 Å, α = 100.91 °, β = 90.18 °, γ = 90.17 °
Li: neighbours 4 to 5 O at 1.76–2.42 Å
Mn: neighbours 6 O at 1.87–2.67 Å
P: neighbours 4 O at 1.46–1.61 Å
O: neighbours 1 to 2 P at 1.46–1.61 Å, 0 to 2 Li at 1.76–2.42 Å, 0 to 2 Mn at 1.87–2.67 Å
Volume 495.7 Å³ per formula unit, formation energy -2550 kcal/mol

---

RbGaSnSe4
Space group P2_1/c (No. 14), 56 atoms in the conventional cell
Cell: a = 7.477 Å, b = 12.653 Å, c = 18.237 Å, β = 97.69 °
Rb ×4; neighbours 8 Se at 3.42–3.95 Å
Rb ×4; neighbours 7 Se at 3.44–3.79 Å
Ga ×4; neighbours 4 Se at 2.38–2.46 Å
Ga ×4; neighbours 4 Se at 2.39–2.46 Å
Sn ×4; neighbours 5 Se at 2.49–3.60 Å
Sn ×4; neighbours 4 Se at 2.49–2.56 Å
Se ×4; neighbours 1 Ga at 2.46 Å, 1 Sn at 2.50 Å, 3 Rb at 3.44–3.88 Å
Se ×4; neighbours 2 Ga at 2.38 Å, 1 Rb at 3.52 Å, 1 Sn at 3.60 Å
Se ×4; neighbours 2 Sn at 2.56 Å, 3 Rb at 3.48–3.79 Å
Se ×4; neighbours 1 Ga at 2.42 Å, 1 Sn at 2.49 Å, 1 Rb at 3.58 Å
Se ×4; neighbours 1 Ga at 2.42 Å, 1 Sn at 2.49 Å, 1 Rb at 3.42 Å
Se ×4; neighbours 2 Sn at 2.55 Å, 2 Rb at 3.64–3.95 Å
Se ×4; neighbours 2 Ga at 2.38 Å, 2 Rb at 3.45–3.52 Å
Se ×4; neighbours 1 Ga at 2.46 Å, 1 Sn at 2.51 Å, 2 Rb at 3.58–3.80 Å
Volume 213.7 Å³ per formula unit, formation energy -139 kcal/mol

---

K4GeO4
Space group P2_1/c (No. 14), 36 atoms in the conventional cell
Cell: a = 10.370 Å, b = 6.514 Å, c = 10.435 Å, β = 111.77 °
K ×4; neighbours 5 O at 2.67–2.81 Å
K ×4; neighbours 5 O at 2.56–2.96 Å
K ×4; neighbours 6 O at 2.67–3.19 Å
K ×4; neighbours 5 O at 2.56–3.48 Å
Ge ×4; neighbours 4 O at 1.76–1.78 Å
O ×4; neighbours 1 Ge at 1.76 Å, 5 K at 2.56–3.19 Å
O ×4; neighbours 1 Ge at 1.76 Å, 5 K at 2.56–2.95 Å
O ×4; neighbours 1 Ge at 1.78 Å, 6 K at 2.63–3.48 Å
O ×4; neighbours 1 Ge at 1.78 Å, 5 K at 2.57–2.96 Å
Volume 163.7 Å³ per formula unit, formation energy -398 kcal/mol

---

Na2Zn3Se4
Space group C2/c (No. 15), 36 atoms in the conventional cell
Cell: a = 13.373 Å, b = 10.020 Å, c = 6.301 Å, β = 103.43 °
Na ×8; neighbours 6 Se at 2.93–3.20 Å
Zn ×4; neighbours 4 Se at 2.46 Å
Zn ×4; neighbours 4 Se at 2.42–2.60 Å
Zn ×4; neighbours 4 Se at 2.41–2.61 Å
Se ×8; neighbours 3 Zn at 2.42–2.60 Å, 3 Na at 2.93–3.20 Å
Se ×8; neighbours 3 Zn at 2.41–2.61 Å, 3 Na at 2.97–3.18 Å
Volume 205.3 Å³ per formula unit, formation energy -206 kcal/mol